# Crystal structures (calculated, machine-learned potential, ±5 kJ/mol per atom)

### GdIr3
Space group R-3m (No. 166), 36 atoms in the conventional cell
Cell: a = 5.277 Å, c = 26.081 Å
Gd ×6 at 0.6667 0.3333 0.1935; neighbours 12 Ir at 3.04–3.28 Å, 4 Gd at 3.35–3.65 Å
Gd ×3 at 0.6667 0.3333 0.3333; neighbours 18 Ir at 3.05–3.40 Å, 2 Gd at 3.65 Å
Ir ×18 at 0.6662 0.8331 0.2512; neighbours 7 Ir at 2.62–2.68 Å, 5 Gd at 3.04–3.40 Å
Ir ×6 at 0.6667 0.3333 0.0003; neighbours 9 Ir at 2.62–3.05 Å, 3 Gd at 3.05 Å
Ir ×3 at 0.3333 0.6667 0.1667; neighbours 6 Ir at 2.68 Å, 6 Gd at 3.13 Å
Volume 69.9 Å³ per formula unit, formation energy −203 kJ/mol
Same arrangement of atoms: NdCo3, TbCo3, YIr3, HoFe3

### GdIr3
Space group Pm-3m (No. 221), 4 atoms in the conventional cell
Cell: a = 4.033 Å
Gd ×1 at 0.0000 0.0000 0.0000; neighbours 12 Ir at 2.85 Å, 6 Gd at 4.03 Å
Ir ×3 at 0.0000 0.5000 0.5000; neighbours 8 Ir at 2.85 Å, 4 Gd at 2.85 Å
Volume 65.6 Å³ per formula unit, formation energy −117 kJ/mol
Same arrangement of atoms: ThTl3, AcEr3, LaRh3, LuRu3